Crystal structures (computed, ±0.7 kcal/mol per atom)

Cs3AlTe3
Space group P2_1/c (No. 14), 28 atoms in the conventional cell
Cell: a = 9.020 Å, b = 14.178 Å, c = 11.820 Å, β = 126.44 °
Cs ×4 at 0.8548 0.5819 0.6142; neighbours 6 Te at 3.72–4.24 Å, 10 Cs at 4.32–6.01 Å, 1 Al at 4.37 Å
Cs ×4 at 0.6208 0.3135 0.4111; neighbours 7 Te at 3.67–4.25 Å, 2 Al at 3.85–4.43 Å, 9 Cs at 4.32–6.01 Å
Cs ×4 at 0.8746 0.8763 0.5133; neighbours 6 Te at 3.64–4.44 Å, 2 Al at 4.14–4.16 Å, 8 Cs at 4.28–5.72 Å
Al ×4 at 0.5691 0.5602 0.1603; neighbours 4 Te at 2.59–2.68 Å, 5 Cs at 3.85–4.43 Å
Te ×4 at 0.6402 0.1100 0.6121; neighbours 2 Al at 2.65–2.68 Å, 5 Cs at 3.67–4.44 Å
Te ×4 at 0.8591 0.8333 0.8098; neighbours 1 Al at 2.60 Å, 7 Cs at 3.64–4.24 Å
Te ×4 at 0.6150 0.0625 0.2359; neighbours 1 Al at 2.59 Å, 7 Cs at 3.75–4.25 Å
Volume 304.0 Å³ per formula unit, formation energy -190 kcal/mol

Nb3Cu2Te6
Space group P-1 (No. 2), 22 atoms in the conventional cell
Cell: a = 6.845 Å, b = 7.927 Å, c = 11.416 Å, α = 80.72 °, β = 76.09 °, γ = 65.08 °
Nb ×2 at 0.6278 0.0053 0.7868; neighbours 2 Cu at 2.72–3.01 Å, 6 Te at 2.81–2.94 Å, 2 Nb at 3.27–3.31 Å
Nb ×2 at 0.1196 0.2911 0.7758; neighbours 6 Te at 2.69–3.09 Å, 1 Cu at 2.85 Å, 2 Nb at 3.27–3.43 Å
Nb ×2 at 0.3878 0.4000 0.0958; neighbours 6 Te at 2.70–3.06 Å, 1 Cu at 2.73 Å, 3 Nb at 3.00–3.43 Å
Cu ×2 at 0.3217 0.0905 0.4664; neighbours 1 Cu at 2.49 Å, 4 Te at 2.53–2.70 Å, 1 Nb at 3.01 Å
Cu ×2 at 0.2960 0.8939 0.8048; neighbours 4 Te at 2.54–3.23 Å, 3 Nb at 2.72–2.85 Å
Te ×2 at 0.7307 0.8217 0.0154; neighbours 4 Nb at 2.69–2.92 Å, 1 Cu at 3.21 Å, 3 Te at 3.24–3.28 Å
Te ×2 at 0.8446 0.6430 0.6821; neighbours 1 Cu at 2.53 Å, 3 Nb at 2.70–2.92 Å
Te ×2 at 0.2530 0.5772 0.8534; neighbours 1 Cu at 2.61 Å, 3 Nb at 2.74–3.09 Å, 1 Te at 3.24 Å
Te ×2 at 0.9639 0.9567 0.3429; neighbours 2 Cu at 2.54–2.65 Å, 2 Nb at 2.86–2.94 Å, 1 Te at 3.20 Å
Te ×2 at 0.5214 0.7472 0.4097; neighbours 2 Cu at 2.59–2.70 Å, 2 Nb at 2.77–2.81 Å
Te ×2 at 0.7544 0.2197 0.9081; neighbours 4 Nb at 2.75–2.88 Å, 2 Te at 3.20–3.25 Å, 1 Cu at 3.23 Å
Volume 272.0 Å³ per formula unit, formation energy -49 kcal/mol

* * *

Crystal structures (±5 kJ/mol per atom)

### Sr7H12Br2
Space group P-6 (No. 174), 21 atoms in the conventional cell
Cell: a = 9.962 Å, c = 3.963 Å
Sr ×3 at 0.9400 0.5566 0.0000; neighbours 7 H at 2.45–2.58 Å, 2 Br at 3.20 Å, 2 Sr at 4.02 Å
Sr ×3 at 0.2329 0.9742 0.5000; neighbours 7 H at 2.39–2.80 Å, 3 Br at 3.16–4.00 Å, 1 Sr at 3.67 Å
Sr ×1 at 0.3333 0.6667 0.5000; neighbours 9 H at 2.38–2.71 Å, 11 Sr at 3.67–4.02 Å
H ×3 at 0.2283 0.4528 0.0000; neighbours 5 Sr at 2.56–2.80 Å
H ×3 at 0.3840 0.1066 0.0000; neighbours 4 Sr at 2.44–2.58 Å
H ×3 at 0.4871 0.5454 0.5000; neighbours 4 Sr at 2.38–2.45 Å
H ×3 at 0.9712 0.7284 0.5000; neighbours 4 Sr at 2.51–2.53 Å
Br ×1 at 0.6667 0.3333 0.5000; neighbours 9 Sr at 3.20–4.00 Å
Br ×1 at 0.0000 0.0000 0.0000; neighbours 6 Sr at 3.16 Å
Volume 340.6 Å³ per formula unit, formation energy -1875 kJ/mol

---

### Ca2MnFeH5Si4O15
Space group P-1 (No. 2), 56 atoms in the conventional cell
Cell: a = 7.913 Å, b = 9.630 Å, c = 9.751 Å, α = 77.25 °, β = 66.86 °, γ = 83.89 °
Ca ×2 at 0.8129 0.3923 0.5572; neighbours 6 O at 2.27–2.49 Å
Ca ×2 at 0.1915 0.4543 0.8487; neighbours 7 O at 2.32–2.61 Å
Mn ×2 at 0.9362 0.1636 0.3304; neighbours 5 O at 1.98–2.59 Å
Fe ×2 at 0.1530 0.0998 0.9529; neighbours 5 O at 1.86–2.07 Å
Si ×2 at 0.7998 0.9650 0.5948; neighbours 3 O at 1.61–1.65 Å
Si ×2 at 0.7668 0.2423 0.0652; neighbours 4 O at 1.58–1.67 Å
Si ×2 at 0.3677 0.2034 0.0934; neighbours 5 O at 1.67–1.79 Å
Si ×2 at 0.2379 0.2426 0.5870; neighbours 1 H at 1.47 Å, 3 O at 1.59–1.67 Å
H ×2 at 0.5306 0.1438 0.8549; neighbours 1 O at 0.96 Å
H ×2 at 0.0545 0.4042 0.2448; neighbours 1 O at 0.97 Å
H ×2 at 0.3660 0.4395 0.0731; neighbours 1 O at 0.96 Å
H ×2 at 0.4344 0.2688 0.4975; neighbours 1 Si at 1.47 Å
H ×2 at 0.4112 0.8416 0.6921; neighbours 1 O at 0.97 Å
O ×2 at 0.7953 0.7762 0.2338; neighbours 1 Si at 1.63 Å, 1 Fe at 1.86 Å, 1 Ca at 2.50 Å
O ×2 at 0.6246 0.8923 0.7439; neighbours 2 Si at 1.64–1.67 Å
O ×2 at 0.7869 0.1367 0.5575; neighbours 1 Si at 1.61 Å, 1 Mn at 2.03 Å, 1 Ca at 2.49 Å
O ×2 at 0.7958 0.9132 0.4453; neighbours 2 Si at 1.65 Å, 1 Mn at 2.59 Å
O ×2 at 0.5848 0.8731 0.0604; neighbours 1 H at 0.96 Å, 1 Si at 1.71 Å, 1 Fe at 2.07 Å
O ×2 at 0.8982 0.3733 0.0017; neighbours 1 Si at 1.58 Å, 2 Ca at 2.32 Å
O ×2 at 0.5859 0.2626 0.0271; neighbours 2 Si at 1.60–1.70 Å
O ×2 at 0.8801 0.0991 0.0101; neighbours 1 Si at 1.64 Å, 2 Fe at 1.90–2.01 Å
O ×2 at 0.2790 0.3702 0.0865; neighbours 1 H at 0.96 Å, 1 Si at 1.68 Å, 1 Ca at 2.61 Å
O ×2 at 0.1117 0.3678 0.5383; neighbours 1 Si at 1.59 Å, 2 Ca at 2.29–2.34 Å
O ×2 at 0.7063 0.2041 0.2540; neighbours 1 H at 0.97 Å, 1 Si at 1.67 Å, 1 Mn at 2.19 Å
O ×2 at 0.4910 0.4549 0.6409; neighbours 1 O at 1.34 Å, 2 Ca at 2.40–2.44 Å
O ×2 at 0.1414 0.1460 0.1367; neighbours 1 Si at 1.79 Å, 1 Fe at 1.91 Å, 1 Mn at 1.98 Å
O ×2 at 0.5321 0.4401 0.7648; neighbours 1 O at 1.34 Å, 2 Ca at 2.43–2.49 Å
O ×2 at 0.9267 0.3827 0.3066; neighbours 1 H at 0.97 Å, 1 Mn at 2.07 Å, 2 Ca at 2.27–2.32 Å
Volume 333.1 Å³ per formula unit, formation energy -5705 kJ/mol

---

### Be2CoSi
Space group F-43m (No. 216), 16 atoms in the conventional cell
Cell: a = 5.319 Å
Be ×4 at 0.5000 0.0000 0.0000; neighbours 4 Si at 2.30 Å, 4 Be at 2.30 Å, 6 Co at 2.66 Å
Be ×4 at 0.2500 0.2500 0.2500; neighbours 4 Co at 2.30 Å, 4 Be at 2.30 Å
Co ×4 at 0.5000 0.5000 0.0000; neighbours 10 Be at 2.30–2.66 Å, 4 Si at 2.30 Å
Si ×4 at 0.7500 0.2500 0.2500; neighbours 4 Co at 2.30 Å, 4 Be at 2.30 Å
Volume 37.6 Å³ per formula unit, formation energy -56 kJ/mol

---

### MgLa2FeO6
Space group C2/m (No. 12), 20 atoms in the conventional cell
Cell: a = 9.586 Å, b = 5.363 Å, c = 5.480 Å, β = 123.16 °
La ×4 at 0.7530 0.5000 0.2567; neighbours 12 O at 2.34–3.14 Å
Mg ×2 at 0.5000 0.0000 0.0000; neighbours 6 O at 2.01–2.04 Å
Fe ×2 at 0.5000 0.5000 0.5000; neighbours 6 O at 1.85–2.09 Å
O ×8 at 0.5412 0.2592 0.3055; neighbours 1 Fe at 1.85 Å, 1 Mg at 2.04 Å, 4 La at 2.53–3.10 Å
O ×4 at 0.7539 0.5000 0.8304; neighbours 1 Mg at 2.01 Å, 1 Fe at 2.09 Å, 4 La at 2.34–3.14 Å
Volume 117.9 Å³ per formula unit, formation energy -2875 kJ/mol

---

### Eu2TiO5
Space group Pnma (No. 62), 32 atoms in the conventional cell
Cell: a = 10.490 Å, b = 3.751 Å, c = 11.281 Å
Eu ×4 at 0.1364 0.7500 0.0580; neighbours 7 O at 2.35–2.40 Å
Eu ×4 at 0.3898 0.2500 0.2214; neighbours 7 O at 2.30–2.43 Å
Ti ×4 at 0.1789 0.7500 0.3791; neighbours 5 O at 1.77–1.96 Å
O ×4 at 0.0069 0.2500 0.1042; neighbours 4 Eu at 2.32–2.37 Å
O ×4 at 0.2750 0.2500 0.0412; neighbours 1 Ti at 1.89 Å, 3 Eu at 2.36–2.38 Å
O ×4 at 0.2346 0.2500 0.3819; neighbours 2 Ti at 1.96 Å, 2 Eu at 2.40–2.43 Å
O ×4 at 0.2627 0.7500 0.2300; neighbours 1 Ti at 1.90 Å, 3 Eu at 2.30–2.35 Å
O ×4 at 0.0147 0.7500 0.3435; neighbours 1 Ti at 1.77 Å, 2 Eu at 2.40 Å
Volume 111.0 Å³ per formula unit, formation energy -2684 kJ/mol

---

### V3Si3O10
Space group P-1 (No. 2), 32 atoms in the conventional cell
Cell: a = 4.725 Å, b = 7.743 Å, c = 10.385 Å, α = 87.31 °, β = 89.28 °, γ = 72.30 °
V ×2 at 0.0968 0.3015 0.7309; neighbours 6 O at 2.01–2.34 Å
V ×2 at 0.3902 0.6929 0.7724; neighbours 6 O at 1.84–2.21 Å
V ×1 at 0.5000 0.5000 0.5000; neighbours 6 O at 2.00–2.13 Å
V ×1 at 0.0000 0.5000 0.0000; neighbours 6 O at 1.98–2.13 Å
Si ×2 at 0.1631 0.3024 0.4122; neighbours 4 O at 1.60–1.67 Å
Si ×2 at 0.5457 0.2952 0.9182; neighbours 4 O at 1.60–1.68 Å
Si ×2 at 0.2016 0.0000 0.2517; neighbours 4 O at 1.56–1.69 Å
O ×2 at 0.3642 0.1363 0.3238; neighbours 2 Si at 1.66–1.69 Å, 1 V at 2.21 Å
O ×2 at 0.2941 0.3171 0.5518; neighbours 1 Si at 1.61 Å, 2 V at 2.00–2.08 Å
O ×2 at 0.2583 0.4704 0.3353; neighbours 1 Si at 1.67 Å, 3 V at 2.10–2.13 Å
O ×2 at 0.0655 0.8668 0.8352; neighbours 1 Si at 1.62 Å, 1 V at 1.84 Å
O ×2 at 0.1286 0.6829 0.0896; neighbours 1 Si at 1.60 Å, 2 V at 1.98–2.13 Å
O ×2 at 0.1832 0.6772 0.6006; neighbours 1 Si at 1.60 Å, 2 V at 2.02–2.07 Å
O ×2 at 0.0944 0.8693 0.3459; neighbours 1 Si at 1.56 Å, 1 V at 2.01 Å
O ×2 at 0.2963 0.4695 0.8400; neighbours 1 Si at 1.68 Å, 3 V at 2.01–2.19 Å
O ×2 at 0.3856 0.3150 0.0579; neighbours 1 Si at 1.62 Å, 2 V at 2.02–2.06 Å
O ×2 at 0.5220 0.1212 0.8397; neighbours 2 Si at 1.64–1.67 Å, 1 V at 2.34 Å
Volume 180.8 Å³ per formula unit, formation energy -4237 kJ/mol

---

### Ba7Al10
Space group R-3m (No. 166), 51 atoms in the conventional cell
Cell: a = 6.021 Å, c = 48.568 Å
Ba ×6 at 0.0000 0.0000 0.8712; neighbours 10 Al at 3.48–3.52 Å, 7 Ba at 3.72–5.06 Å
Ba ×6 at 0.0000 0.0000 0.9479; neighbours 9 Al at 3.48–3.56 Å, 8 Ba at 3.69–5.16 Å
Ba ×3 at 0.6667 0.3333 0.8333; neighbours 12 Al at 3.85–4.02 Å, 6 Ba at 3.93 Å
Ba ×6 at 0.6667 0.3333 0.9737; neighbours 7 Al at 3.55–3.66 Å, 9 Ba at 3.69–5.16 Å
Al ×6 at 0.0000 0.0000 0.7157; neighbours 3 Al at 2.75 Å, 7 Ba at 3.48–3.66 Å
Al ×6 at 0.0000 0.0000 0.7991; neighbours 3 Al at 2.72 Å, 7 Ba at 3.48–3.85 Å
Al ×18 at 0.9808 0.4904 0.9089; neighbours 4 Al at 2.72–2.84 Å, 6 Ba at 3.52–4.02 Å
Volume 508.2 Å³ per formula unit, formation energy -509 kJ/mol

---

### HgNCl
Space group Pnma (No. 62), 24 atoms in the conventional cell
Cell: a = 7.151 Å, b = 6.777 Å, c = 9.691 Å
Hg ×4 at 0.0000 0.5000 0.5000; neighbours 2 N at 2.07 Å, 2 Cl at 3.12 Å
Hg ×4 at 0.0000 0.5000 0.0000; neighbours 2 N at 2.04 Å, 4 Cl at 3.15–3.20 Å
N ×4 at 0.1441 0.7500 0.5605; neighbours 1 Cl at 1.78 Å, 2 Hg at 2.07 Å
N ×4 at 0.5187 0.7500 0.3840; neighbours 1 Cl at 1.78 Å, 2 Hg at 2.04 Å
Cl ×4 at 0.1551 0.7500 0.7444; neighbours 1 N at 1.78 Å, 4 Hg at 3.12–3.20 Å
Cl ×4 at 0.2241 0.7500 0.2193; neighbours 1 N at 1.78 Å, 2 Hg at 3.15 Å
Volume 58.7 Å³ per formula unit, formation energy 195 kJ/mol